Crystal structures (calculated, ±0.03 eV/atom)

Zn2BiNb2O8
Space group P-1 (No. 2), 26 atoms in the conventional cell
Cell: a = 5.377 Å, b = 5.809 Å, c = 10.628 Å, α = 75.60 °, β = 88.21 °, γ = 89.62 °
Nb ×2 at 0.2157 0.2815 0.7479
Nb ×2 at 0.2954 0.0466 0.2467
Zn ×2 at 0.2875 0.4392 0.4348
Zn ×2 at 0.2209 0.8756 0.5534
Bi ×2 at 0.2293 0.7078 0.9926
O ×2 at 0.4952 0.1326 0.8546
O ×2 at 0.0043 0.0177 0.1437
O ×2 at 0.1007 0.4414 0.8884
O ×2 at 0.3961 0.3386 0.1530
O ×2 at 0.9059 0.2831 0.6492
O ×2 at 0.5808 0.9261 0.3652
O ×2 at 0.8559 0.8448 0.6020
O ×2 at 0.6548 0.4480 0.3996
Volume 160.7 Å³ per formula unit, formation energy -2.162 eV/atom

---

Na5Cr2C4AsO16
Space group Fdd2 (No. 43), 224 atoms in the conventional cell
Cell: a = 13.682 Å, b = 13.739 Å, c = 13.885 Å
Na ×16 at 0.5426 0.7617 0.6325
Na ×16 at 0.2350 0.4569 0.6332
Na ×8 at 0.7500 0.7500 0.8306
Cr ×16 at 0.8754 0.8763 0.9985
As ×8 at 0.0000 0.5000 0.8739
C ×16 at 0.3377 0.6628 0.5368
C ×16 at 0.5873 0.4133 0.9585
O ×16 at 0.3966 0.6486 0.6076
O ×16 at 0.1039 0.4833 0.5172
O ×16 at 0.2668 0.6033 0.5223
O ×16 at 0.0162 0.8539 0.9747
O ×16 at 0.8517 0.7341 0.9787
O ×16 at 0.9298 0.4310 0.9472
O ×16 at 0.6433 0.4002 0.8862
O ×16 at 0.0738 0.4252 0.8125
Volume 326.3 Å³ per formula unit, formation energy -1.824 eV/atom

---

AgNO2
Space group Imm2 (No. 44), 8 atoms in the conventional cell
Cell: a = 3.352 Å, b = 6.261 Å, c = 5.149 Å
Ag ×2 at 0.5000 0.0000 0.4508
N ×2 at 0.5000 0.0000 0.8959
O ×4 at 0.5000 0.1682 0.0267
Volume 54.0 Å³ per formula unit, formation energy -0.127 eV/atom